Relaxed crystal structures (computed, machine-learned potential, ±0.03 eV/atom)

### Sr6MgTe8O22
Space group P1 (No. 1), 37 atoms in the conventional cell
Cell: a = 7.824 Å, b = 9.264 Å, c = 9.410 Å, α = 101.25 °, β = 106.71 °, γ = 104.60 °
Sr ×1 at 0.2805 0.0479 0.1515; neighbours 8 O at 2.39–2.99 Å
Sr ×1 at 0.7669 0.9629 0.8849; neighbours 9 O at 2.42–3.21 Å
Sr ×1 at 0.8281 0.0710 0.3044; neighbours 7 O at 2.50–3.07 Å
Sr ×1 at 0.1007 0.9356 0.6381; neighbours 7 O at 2.35–2.76 Å
Sr ×1 at 0.3036 0.5044 0.6110; neighbours 9 O at 2.59–3.17 Å
Sr ×1 at 0.7040 0.4926 0.3830; neighbours 9 O at 2.54–2.98 Å
Mg ×1 at 0.3815 0.8605 0.8656; neighbours 5 O at 1.92–2.12 Å
Te ×1 at 0.0897 0.3654 0.2059; neighbours 3 O at 1.85–1.89 Å
Te ×1 at 0.9160 0.6404 0.7892; neighbours 3 O at 1.85–1.89 Å
Te ×1 at 0.0491 0.2752 0.7843; neighbours 4 O at 1.85–2.20 Å
Te ×1 at 0.9551 0.7117 0.1977; neighbours 3 O at 1.85–1.91 Å
Te ×1 at 0.5004 0.7212 0.0983; neighbours 3 O at 1.98–2.40 Å
Te ×1 at 0.5398 0.2902 0.9509; neighbours 3 O at 1.83–1.94 Å
Te ×1 at 0.4804 0.8098 0.4758; neighbours 3 O at 1.86–1.90 Å
Te ×1 at 0.5396 0.2095 0.5688; neighbours 3 O at 1.84–1.90 Å
O ×1 at 0.9986 0.5393 0.6463; neighbours 1 Te at 1.85 Å, 2 Sr at 2.59–2.73 Å
O ×1 at 0.0059 0.4632 0.3500; neighbours 1 Te at 1.85 Å, 2 Sr at 2.54–2.74 Å
O ×1 at 0.4121 0.5958 0.3919; neighbours 1 Te at 1.86 Å, 2 Sr at 2.65–2.70 Å
O ×1 at 0.6048 0.4252 0.6295; neighbours 1 Te at 1.86 Å, 2 Sr at 2.61–2.78 Å
O ×1 at 0.8597 0.2004 0.0981; neighbours 1 Te at 1.89 Å, 2 Sr at 2.46–2.51 Å
O ×1 at 0.1314 0.8220 0.8722; neighbours 1 Te at 1.89 Å, 1 Mg at 1.92 Å, 2 Sr at 2.60–2.74 Å
O ×1 at 0.7409 0.1708 0.7090; neighbours 2 Te at 1.90–2.20 Å, 1 Sr at 2.78 Å
O ×1 at 0.3013 0.8735 0.3481; neighbours 1 Te at 1.87 Å, 1 Sr at 2.68 Å
O ×1 at 0.3762 0.8016 0.6342; neighbours 1 Te at 1.90 Å, 1 Mg at 2.12 Å, 3 Sr at 2.62–3.05 Å
O ×1 at 0.6105 0.1941 0.3972; neighbours 1 Te at 1.84 Å, 3 Sr at 2.53–2.73 Å
O ×1 at 0.0286 0.1758 0.5857; neighbours 1 Te at 1.86 Å, 3 Sr at 2.50–3.17 Å
O ×1 at 0.9206 0.7856 0.3813; neighbours 1 Te at 1.85 Å, 3 Sr at 2.35–3.07 Å
O ×1 at 0.4731 0.2908 0.1227; neighbours 1 Te at 1.83 Å, 2 Sr at 2.48–2.59 Å
O ×1 at 0.5251 0.7132 0.8937; neighbours 1 Te at 1.98 Å, 1 Mg at 1.98 Å, 2 Sr at 2.63–2.73 Å
O ×1 at 0.5068 0.9382 0.0939; neighbours 1 Mg at 1.98 Å, 1 Te at 2.01 Å, 3 Sr at 2.39–3.21 Å
O ×1 at 0.4319 0.0740 0.8435; neighbours 1 Te at 1.90 Å, 1 Mg at 1.98 Å, 2 Sr at 2.56–3.00 Å
O ×1 at 0.9403 0.8854 0.1227; neighbours 1 Te at 1.89 Å, 3 Sr at 2.60–2.67 Å
O ×1 at 0.0596 0.1112 0.8681; neighbours 1 Te at 1.85 Å, 3 Sr at 2.42–2.99 Å
O ×1 at 0.2020 0.2545 0.3293; neighbours 1 Te at 1.87 Å, 3 Sr at 2.60–2.91 Å
O ×1 at 0.7873 0.7452 0.6682; neighbours 1 Te at 1.88 Å, 3 Sr at 2.64–2.98 Å
O ×1 at 0.7044 0.5656 0.1091; neighbours 2 Te at 1.91–2.40 Å, 1 Sr at 2.79 Å
O ×1 at 0.3353 0.3478 0.8287; neighbours 2 Te at 1.94–2.06 Å, 1 Sr at 2.72 Å
Volume 605.3 Å³ per formula unit, formation energy -1.992 eV/atom

---

### Sr6MgTe8O22
Space group P1 (No. 1), 37 atoms in the conventional cell
Cell: a = 7.440 Å, b = 9.463 Å, c = 9.868 Å, α = 100.29 °, β = 106.21 °, γ = 104.39 °
Sr ×1 at 0.2612 0.0276 0.0971; neighbours 8 O at 2.50–3.19 Å
Sr ×1 at 0.6861 0.9080 0.8496; neighbours 9 O at 2.59–3.28 Å
Sr ×1 at 0.8134 0.1071 0.2339; neighbours 8 O at 2.38–3.16 Å
Sr ×1 at 0.1345 0.8763 0.6858; neighbours 7 O at 2.44–3.09 Å
Sr ×1 at 0.2751 0.4876 0.6210; neighbours 7 O at 2.48–2.88 Å
Sr ×1 at 0.6854 0.4273 0.4002; neighbours 7 O at 2.46–2.94 Å
Mg ×1 at 0.8508 0.0537 0.5432; neighbours 5 O at 1.97–2.12 Å
Te ×1 at 0.1392 0.3961 0.2225; neighbours 3 O at 1.85–1.91 Å
Te ×1 at 0.9033 0.6076 0.8033; neighbours 2 O at 1.94–1.96 Å
Te ×1 at 0.0486 0.2569 0.8418; neighbours 4 O at 1.86–2.34 Å
Te ×1 at 0.9772 0.8100 0.2543; neighbours 4 O at 1.87–2.38 Å
Te ×1 at 0.4203 0.6986 0.0417; neighbours 3 O at 1.86–1.90 Å
Te ×1 at 0.5707 0.2919 0.9701; neighbours 3 O at 1.84–1.95 Å
Te ×1 at 0.4978 0.7652 0.4537; neighbours 3 O at 1.86–1.88 Å
Te ×1 at 0.5027 0.1513 0.5587; neighbours 3 O at 1.84–1.91 Å
O ×1 at 0.9743 0.5775 0.6262; neighbours 1 Te at 1.96 Å, 3 Sr at 2.51–2.66 Å
O ×1 at 0.0113 0.3995 0.3613; neighbours 1 Te at 1.87 Å, 3 Sr at 2.59–2.67 Å
O ×1 at 0.4534 0.5608 0.4423; neighbours 1 Te at 1.86 Å, 2 Sr at 2.46–2.58 Å
O ×1 at 0.5558 0.3578 0.6134; neighbours 1 Te at 1.84 Å, 2 Sr at 2.67–2.68 Å
O ×1 at 0.9193 0.2509 0.0661; neighbours 1 Te at 1.91 Å, 2 Sr at 2.49–3.28 Å
O ×1 at 0.1384 0.7817 0.9004; neighbours 1 Te at 1.94 Å, 2 Sr at 2.44–2.52 Å
O ×1 at 0.7199 0.1259 0.6964; neighbours 2 Te at 1.90–2.34 Å, 1 Mg at 2.12 Å, 1 Sr at 2.77 Å
O ×1 at 0.2490 0.9017 0.2996; neighbours 1 Te at 1.88 Å, 1 Sr at 2.51 Å
O ×1 at 0.3844 0.7949 0.5995; neighbours 1 Te at 1.87 Å, 3 Sr at 2.48–2.88 Å
O ×1 at 0.6489 0.1433 0.4280; neighbours 1 Te at 1.91 Å, 1 Mg at 2.07 Å, 2 Sr at 2.56–2.70 Å
O ×1 at 0.0917 0.2259 0.6601; neighbours 1 Te at 1.89 Å, 1 Mg at 1.98 Å, 1 Sr at 2.66 Å
O ×1 at 0.9542 0.9584 0.4003; neighbours 1 Te at 1.90 Å, 1 Mg at 1.97 Å, 2 Sr at 2.52–3.09 Å
O ×1 at 0.5815 0.2538 0.1487; neighbours 1 Te at 1.84 Å, 3 Sr at 2.51–2.63 Å
O ×1 at 0.4763 0.6548 0.8692; neighbours 1 Te at 1.86 Å, 2 Sr at 2.48–2.59 Å
O ×1 at 0.5224 0.9087 0.0799; neighbours 1 Te at 1.87 Å, 3 Sr at 2.38–2.86 Å
O ×1 at 0.4558 0.0939 0.8557; neighbours 1 Te at 1.85 Å, 3 Sr at 2.62–3.19 Å
O ×1 at 0.9134 0.9016 0.1022; neighbours 1 Te at 1.87 Å, 3 Sr at 2.53–2.61 Å
O ×1 at 0.0361 0.0627 0.8591; neighbours 1 Te at 1.86 Å, 3 Sr at 2.61 Å
O ×1 at 0.2617 0.2574 0.2760; neighbours 1 Te at 1.85 Å, 3 Sr at 2.54–3.16 Å
O ×1 at 0.7597 0.8487 0.5838; neighbours 1 Te at 1.88 Å, 1 Mg at 2.04 Å, 2 Sr at 2.61–2.82 Å
O ×1 at 0.6353 0.6728 0.1827; neighbours 2 Te at 1.90–2.38 Å
O ×1 at 0.3326 0.3484 0.9554; neighbours 2 Te at 1.95–1.97 Å
Volume 622.9 Å³ per formula unit, formation energy -2.002 eV/atom

---

### Sr4MgTi3O10
Space group Cm (No. 8), 36 atoms in the conventional cell
Cell: a = 35.573 Å, b = 3.863 Å, c = 3.864 Å, β = 96.16 °
Sr ×2 at 0.3951 0.0000 0.3944; neighbours 8 O at 2.56–2.76 Å
Sr ×2 at 0.1132 0.5000 0.6161; neighbours 8 O at 2.71–2.73 Å
Sr ×2 at 0.2168 0.5000 0.7184; neighbours 9 O at 2.57–2.75 Å
Sr ×2 at 0.2921 0.0000 0.2926; neighbours 9 O at 2.37–2.75 Å
Mg ×2 at 0.4954 0.0000 0.4938; neighbours 4 O at 2.06 Å
Ti ×2 at 0.4583 0.5000 0.9570; neighbours 5 O at 1.84–2.02 Å
Ti ×2 at 0.1649 0.0000 0.1673; neighbours 6 O at 1.86–2.13 Å
Ti ×2 at 0.3419 0.5000 0.8418; neighbours 6 O at 1.85–2.27 Å
O ×2 at 0.3475 0.5000 0.3474; neighbours 2 Ti at 1.94 Å, 4 Sr at 2.56–2.75 Å
O ×2 at 0.2252 0.0000 0.2267; neighbours 1 Ti at 2.13 Å, 5 Sr at 2.37–2.75 Å
O ×2 at 0.2895 0.5000 0.7900; neighbours 1 Ti at 1.85 Å, 5 Sr at 2.57–2.73 Å
O ×2 at 0.4754 0.0000 0.9740; neighbours 2 Ti at 2.02 Å, 2 Mg at 2.06 Å
O ×2 at 0.4754 0.5000 0.4739; neighbours 2 Ti at 2.02 Å, 2 Mg at 2.06 Å
O ×2 at 0.4062 0.5000 0.9054; neighbours 2 Ti at 1.84–2.27 Å, 4 Sr at 2.76 Å
O ×2 at 0.1123 0.0000 0.1151; neighbours 1 Ti at 1.86 Å, 4 Sr at 2.73 Å
O ×2 at 0.3476 0.0000 0.8473; neighbours 2 Ti at 1.94 Å, 4 Sr at 2.56–2.75 Å
O ×2 at 0.1671 0.5000 0.1694; neighbours 2 Ti at 1.93 Å, 4 Sr at 2.61–2.71 Å
O ×2 at 0.1671 0.0000 0.6693; neighbours 2 Ti at 1.93 Å, 4 Sr at 2.61–2.71 Å
Volume 264.0 Å³ per formula unit, formation energy -3.148 eV/atom

---

### Sr2MgTi2O6
Space group P1 (No. 1), 11 atoms in the conventional cell
Cell: a = 5.612 Å, b = 5.707 Å, c = 6.097 Å, α = 89.36 °, β = 65.85 °, γ = 62.08 °
Sr ×1 at 0.6187 0.1230 0.6060; neighbours 7 O at 2.47–3.28 Å
Sr ×1 at 0.4313 0.7416 0.2468; neighbours 7 O at 2.46–3.05 Å
Mg ×1 at 0.1552 0.3975 0.1487; neighbours 4 O at 1.92–1.98 Å
Ti ×1 at 0.8886 0.5095 0.6999; neighbours 4 O at 1.86–1.95 Å
Ti ×1 at 0.0082 0.9716 0.9333; neighbours 5 O at 1.91–2.13 Å
O ×1 at 0.9133 0.7968 0.1990; neighbours 1 Ti at 1.91 Å, 1 Mg at 1.98 Å, 3 Sr at 2.49–2.91 Å
O ×1 at 0.0253 0.2330 0.4216; neighbours 1 Mg at 1.95 Å, 1 Ti at 1.95 Å, 2 Sr at 2.47–2.51 Å
O ×1 at 0.0802 0.7267 0.6459; neighbours 2 Ti at 1.94–2.03 Å, 3 Sr at 2.46–3.28 Å
O ×1 at 0.0741 0.2934 0.8953; neighbours 1 Mg at 1.95 Å, 2 Ti at 1.95–2.03 Å, 2 Sr at 2.50–3.05 Å
O ×1 at 0.5806 0.2682 0.0133; neighbours 1 Mg at 1.92 Å, 1 Ti at 2.03 Å, 2 Sr at 2.52–2.65 Å
O ×1 at 0.4865 0.7719 0.7973; neighbours 2 Ti at 1.86–2.13 Å, 2 Sr at 2.56–2.64 Å
Volume 153.4 Å³ per formula unit, formation energy -2.963 eV/atom